## Crystal structures (computed, machine-learned potential, ±0.07 eV per atom)

### UH3C2PO10
Space group P2_1 (No. 4), 34 atoms in the conventional cell
Cell: a = 7.103 Å, b = 6.938 Å, c = 9.676 Å, β = 107.81 °
U ×2 at 0.9702 0.0037 0.7834
P ×2 at 0.8811 0.5234 0.8320
H ×2 at 0.6467 0.5842 0.3745
H ×2 at 0.5420 0.4678 0.6828
H ×2 at 0.5841 0.7060 0.7551
C ×2 at 0.6749 0.6624 0.5683
C ×2 at 0.6425 0.5900 0.7043
O ×2 at 0.1845 0.0216 0.7232
O ×2 at 0.7481 0.9915 0.8310
O ×2 at 0.1491 0.0132 0.0195
O ×2 at 0.9403 0.3317 0.7809
O ×2 at 0.0229 0.6832 0.8226
O ×2 at 0.8297 0.1791 0.5229
O ×2 at 0.7744 0.8055 0.5624
O ×2 at 0.5921 0.5549 0.4540
O ×2 at 0.5178 0.2690 0.0154
O ×2 at 0.4183 0.3435 0.9045
Volume 227.0 Å³ per formula unit, formation energy -22.76 eV per formula unit

---

### YFeAl
Space group Amm2 (No. 38), 24 atoms in the conventional cell
Cell: a = 8.752 Å, b = 5.409 Å, c = 9.239 Å
Y ×4 at 0.3049 0.0000 0.3339
Y ×4 at 0.1773 0.0000 0.6691
Al ×4 at 0.2363 0.0000 0.9955
Al ×4 at 0.5000 0.2468 0.5879
Fe ×2 at 0.5000 0.0000 0.8339
Fe ×4 at 0.0000 0.7664 0.4115
Fe ×2 at 0.0000 0.0000 0.1708
Volume 54.7 Å³ per formula unit, formation energy -0.92 eV per formula unit

---

### CaMg14Mo
Space group P-6m2 (No. 187), 16 atoms in the conventional cell
Cell: a = 6.412 Å, c = 10.178 Å
Ca ×1 at 0.6667 0.3333 0.0000
Mg ×3 at 0.6785 0.8392 0.0000
Mg ×3 at 0.6603 0.8301 0.5000
Mg ×6 at 0.8290 0.1710 0.2695
Mg ×2 at 0.3333 0.6667 0.2388
Mo ×1 at 0.6667 0.3333 0.5000
Volume 362.4 Å³ per formula unit, formation energy 2.16 eV per formula unit

---

### BaCaCeNbO6
Space group F-43m (No. 216), 40 atoms in the conventional cell
Cell: a = 8.532 Å
Ba ×4 at 0.7500 0.7500 0.2500
Ca ×4 at 0.2500 0.2500 0.7500
Ce ×4 at 0.5000 0.5000 0.5000
Nb ×4 at 0.0000 0.0000 0.0000
O ×24 at 0.7685 0.0000 0.0000
Volume 155.3 Å³ per formula unit, formation energy -31.78 eV per formula unit

---

### NiH18N6I10
Space group P2_1/c (No. 14), 70 atoms in the conventional cell
Cell: a = 8.895 Å, b = 16.638 Å, c = 10.259 Å, β = 122.14 °
Ni ×2 at 0.5000 0.0000 0.0000
H ×4 at 0.7478 0.9173 0.2478
H ×4 at 0.7273 0.5101 0.4014
H ×4 at 0.3919 0.1476 0.8718
H ×4 at 0.3421 0.8641 0.8422
H ×4 at 0.2046 0.9374 0.7544
H ×4 at 0.5619 0.4546 0.2795
H ×4 at 0.5438 0.5516 0.2703
H ×4 at 0.2397 0.1118 0.8969
H ×4 at 0.2248 0.8991 0.9077
I ×4 at 0.9936 0.6379 0.4983
I ×4 at 0.5142 0.2928 0.1543
I ×4 at 0.2677 0.3309 0.8431
I ×4 at 0.1857 0.5259 0.9304
I ×4 at 0.8942 0.1800 0.5264
N ×4 at 0.3275 0.0960 0.8664
N ×4 at 0.2961 0.9161 0.8608
N ×4 at 0.5929 0.5049 0.3456
Volume 642.8 Å³ per formula unit, formation energy -11.40 eV per formula unit

---

### Ce5RhGe2
Space group Pnma (No. 62), 32 atoms in the conventional cell
Cell: a = 12.189 Å, b = 8.819 Å, c = 7.944 Å
Ce ×8 at 0.4298 0.9676 0.1880
Ce ×4 at 0.4986 0.2500 0.4666
Ce ×4 at 0.2921 0.2500 0.8556
Ce ×4 at 0.2154 0.2500 0.3365
Ge ×8 at 0.1710 0.9947 0.0679
Rh ×4 at 0.4837 0.2500 0.0646
Volume 213.5 Å³ per formula unit, formation energy -6.03 eV per formula unit